## Crystal structures (computed, machine-learned potential, ±0.03 eV per atom)

CoO2
Space group Cm (No. 8), 12 atoms in the conventional cell
Cell: a = 4.834 Å, b = 2.807 Å, c = 8.728 Å, β = 90.30 °
Co ×2 at 0.4480 0.5000 0.9940; neighbours 6 O at 1.86 Å
Co ×2 at 0.4569 0.0000 0.4942; neighbours 6 O at 1.86 Å
O ×2 at 0.2805 0.0000 0.8870; neighbours 3 Co at 1.86 Å
O ×2 at 0.7915 0.0000 0.6012; neighbours 3 Co at 1.86 Å
O ×2 at 0.6155 0.0000 0.1010; neighbours 3 Co at 1.86 Å
O ×2 at 0.1223 0.0000 0.3872; neighbours 3 Co at 1.86 Å
Volume 29.6 Å³ per formula unit, formation energy -2.68 eV per formula unit

CoO2
Space group Fd-3m (No. 227), 48 atoms in the conventional cell, origin choice 2
Cell: a = 7.867 Å
Co ×16 at 0.2500 0.5000 0.2500; neighbours 6 O at 1.87 Å
O ×32 at 0.2634 0.4866 0.4866; neighbours 3 Co at 1.87 Å
Volume 30.4 Å³ per formula unit, formation energy -2.59 eV per formula unit
Same arrangement of atoms: Eu2N, FeO2, SnO2, MnBr2

CoO2
Space group C2/m (No. 12), 6 atoms in the conventional cell
Cell: a = 4.850 Å, b = 2.800 Å, c = 4.616 Å, β = 110.05 °
Co ×2 at 0.5000 0.0000 0.0000; neighbours 6 O at 1.87 Å
O ×4 at 0.7631 0.0000 0.7848; neighbours 3 Co at 1.87 Å
Volume 29.4 Å³ per formula unit, formation energy -2.68 eV per formula unit

CoO2
Space group P3m1 (No. 156), 36 atoms in the conventional cell
Cell: a = 5.587 Å, c = 13.630 Å
Co ×3 at 0.1622 0.3244 0.1662; neighbours 6 O at 1.79–1.94 Å
Co ×3 at 0.0005 0.5002 0.4993; neighbours 6 O at 1.86 Å
Co ×1 at 0.3333 0.6667 0.3319; neighbours 6 O at 1.84–1.88 Å
Co ×1 at 0.6667 0.3333 0.6649; neighbours 6 O at 1.86 Å
Co ×3 at 0.8328 0.6657 0.8326; neighbours 6 O at 1.86 Å
Co ×1 at 0.3333 0.6667 0.9542; neighbours 4 O at 1.81–1.88 Å
O ×3 at 0.8421 0.6842 0.1008; neighbours 2 Co at 1.79 Å
O ×1 at 0.0000 0.0000 0.2390; neighbours 3 Co at 1.86 Å
O ×3 at 0.1849 0.3699 0.4214; neighbours 3 Co at 1.86–1.88 Å
O ×3 at 0.0403 0.5202 0.2465; neighbours 3 Co at 1.84–1.90 Å
O ×1 at 0.3333 0.6667 0.0920; neighbours 4 Co at 1.88–1.94 Å
O ×1 at 0.3333 0.6667 0.5694; neighbours 3 Co at 1.87 Å
O ×3 at 0.5196 0.0392 0.7538; neighbours 3 Co at 1.86 Å
O ×3 at 0.3698 0.1849 0.5779; neighbours 3 Co at 1.86 Å
O ×1 at 0.6667 0.3333 0.4301; neighbours 3 Co at 1.87 Å
O ×1 at 0.6667 0.3333 0.9032; neighbours 3 Co at 1.87 Å
O ×3 at 0.6792 0.8396 0.9038; neighbours 3 Co at 1.81–1.86 Å
O ×1 at 0.0000 0.0000 0.7643; neighbours 3 Co at 1.87 Å
Volume 30.7 Å³ per formula unit, formation energy -2.56 eV per formula unit